# Crystal structures (computed, ±0.05 eV/atom)

### BaC2
Space group P1 (No. 1), 3 atoms in the conventional cell
Cell: a = 4.097 Å, b = 4.183 Å, c = 4.407 Å, α = 115.82 °, β = 98.44 °, γ = 91.79 °
Ba ×1 at 0.1705 0.0556 0.9376; neighbours 9 C at 2.94–3.28 Å, 8 Ba at 4.10–4.57 Å
C ×1 at 0.5738 0.7940 0.3913; neighbours 1 C at 1.26 Å, 4 Ba at 2.95–3.10 Å
C ×1 at 0.7558 0.6504 0.1711; neighbours 1 C at 1.26 Å, 5 Ba at 2.94–3.28 Å
Volume 66.9 Å³ per formula unit, formation energy -0.066 eV/atom

---

### Ba4CaCu2CO9
Space group Amm2 (No. 38), 34 atoms in the conventional cell
Cell: a = 8.163 Å, b = 8.003 Å, c = 8.238 Å
Ba ×8 at 0.7325 0.7477 0.7601; neighbours 9 O at 2.75–3.34 Å
Ca ×2 at 0.5000 0.5000 0.5062; neighbours 6 O at 2.19–2.29 Å
Cu ×2 at 0.5000 0.5000 0.0090; neighbours 4 O at 1.81–1.85 Å
Cu ×2 at 0.0000 0.5000 0.4923; neighbours 2 O at 1.80 Å
C ×2 at 0.0000 0.5000 0.9836; neighbours 3 O at 1.29 Å
O ×4 at 0.7795 0.5000 0.4961; neighbours 1 Cu at 1.80 Å, 1 Ca at 2.28 Å, 4 Ba at 2.83–2.97 Å
O ×2 at 0.5000 0.5000 0.2312; neighbours 1 Cu at 1.83 Å, 1 Ca at 2.26 Å, 4 Ba at 2.78 Å
O ×2 at 0.5000 0.5000 0.7847; neighbours 1 Cu at 1.85 Å, 1 Ca at 2.29 Å, 4 Ba at 2.75 Å
O ×4 at 0.5000 0.7258 0.0090; neighbours 1 Cu at 1.81 Å, 1 Ca at 2.19 Å, 4 Ba at 2.80–2.81 Å
O ×4 at 0.8622 0.5000 0.0594; neighbours 1 C at 1.29 Å, 4 Ba at 2.82–3.34 Å
O ×2 at 0.0000 0.5000 0.8268; neighbours 1 C at 1.29 Å, 4 Ba at 3.00 Å
Volume 269.1 Å³ per formula unit, formation energy -2.382 eV/atom

---

### NaBa3CaYC6O21
Space group Cc (No. 9), 132 atoms in the conventional cell
Cell: a = 15.449 Å, b = 8.958 Å, c = 12.857 Å, β = 96.33 °
Ba ×4 at 0.9787 0.1418 0.2932; neighbours 12 O at 2.68–3.62 Å
Ba ×4 at 0.1429 0.6510 0.2904; neighbours 12 O at 2.76–3.55 Å
Ba ×4 at 0.8259 0.6831 0.2991; neighbours 11 O at 2.68–3.19 Å
Na ×4 at 0.3442 0.5067 0.5119; neighbours 8 O at 2.21–2.96 Å
Ca ×4 at 0.6920 0.4875 0.4915; neighbours 8 O at 2.25–2.88 Å
Y ×4 at 0.9826 0.4715 0.5051; neighbours 8 O at 2.29–2.39 Å
C ×4 at 0.9974 0.8210 0.4051; neighbours 3 O at 1.27–1.30 Å
C ×4 at 0.8216 0.3270 0.3508; neighbours 3 O at 1.26–1.30 Å
C ×4 at 0.1556 0.3283 0.3896; neighbours 3 O at 1.27–1.30 Å
C ×4 at 0.9582 0.2149 0.6183; neighbours 3 O at 1.26–1.31 Å
C ×4 at 0.8741 0.6793 0.5881; neighbours 3 O at 1.25–1.34 Å
C ×4 at 0.1816 0.6032 0.5853; neighbours 3 O at 1.25–1.28 Å
O ×4 at 0.0678 0.8932 0.3969; neighbours 1 C at 1.28 Å, 1 Ca at 2.31 Å, 2 Ba at 2.87 Å
O ×4 at 0.9255 0.8883 0.4072; neighbours 1 C at 1.27 Å, 1 Na at 2.21 Å, 2 Ba at 2.68–2.87 Å
O ×4 at 0.9989 0.6763 0.4022; neighbours 1 C at 1.30 Å, 1 Y at 2.29 Å, 2 Ba at 2.79–2.85 Å
O ×4 at 0.8193 0.1860 0.3517; neighbours 1 C at 1.26 Å, 1 Na at 2.61 Å, 2 Ba at 2.68–2.77 Å
O ×4 at 0.8950 0.3990 0.3517; neighbours 1 C at 1.30 Å, 1 Y at 2.36 Å, 2 Ba at 2.79–2.81 Å
O ×4 at 0.7510 0.4040 0.3465; neighbours 1 C at 1.29 Å, 1 Ca at 2.29 Å, 2 Ba at 2.85 Å
O ×4 at 0.1574 0.1855 0.3879; neighbours 1 C at 1.28 Å, 1 Ca at 2.25 Å, 2 Ba at 2.92–2.95 Å
O ×4 at 0.0810 0.3950 0.3892; neighbours 1 C at 1.30 Å, 1 Y at 2.34 Å, 2 Ba at 2.84–2.95 Å
O ×4 at 0.2246 0.4044 0.3844; neighbours 1 C at 1.27 Å, 1 Na at 2.51 Å, 2 Ba at 2.76–2.82 Å
O ×4 at 0.9734 0.3443 0.6642; neighbours 1 C at 1.31 Å, 1 Y at 2.36 Å, 2 Ba at 2.93–3.02 Å
O ×4 at 0.9596 0.2141 0.5181; neighbours 1 C at 1.29 Å, 1 Y at 2.34 Å, 1 Na at 2.57 Å, 1 Ba at 3.01 Å
O ×4 at 0.9389 0.1018 0.6691; neighbours 1 C at 1.26 Å, 1 Na at 2.51 Å, 2 Ba at 2.73–3.19 Å
O ×4 at 0.8418 0.5714 0.5233; neighbours 1 C at 1.34 Å, 1 Y at 2.39 Å, 1 Ca at 2.43 Å, 1 Ba at 3.04 Å
O ×4 at 0.9569 0.6688 0.6163; neighbours 1 C at 1.29 Å, 1 Y at 2.34 Å, 1 Ba at 2.83 Å
O ×4 at 0.8280 0.7818 0.6174; neighbours 1 C at 1.25 Å, 1 Na at 2.46 Å, 1 Ba at 3.14 Å
O ×4 at 0.1848 0.6916 0.5081; neighbours 1 C at 1.27 Å, 1 Ca at 2.66 Å, 1 Ba at 2.83 Å, 1 Na at 2.96 Å
O ×4 at 0.1202 0.5195 0.6017; neighbours 1 C at 1.25 Å, 1 Y at 2.38 Å, 1 Ba at 2.86 Å
O ×4 at 0.2539 0.6087 0.6443; neighbours 1 C at 1.28 Å, 1 Na at 2.49 Å, 2 Ba at 2.86–3.55 Å
O ×4 at 0.6270 0.5074 0.6927; neighbours 2 O at 1.33–1.35 Å, 1 Ca at 2.88 Å, 2 Ba at 3.06–3.31 Å
O ×4 at 0.6338 0.6270 0.6323; neighbours 1 O at 1.33 Å, 1 Ca at 2.45 Å, 1 Ba at 2.84 Å
O ×4 at 0.6732 0.3906 0.6619; neighbours 1 O at 1.35 Å, 1 Ca at 2.40 Å, 2 Ba at 2.86–3.62 Å
Volume 442.1 Å³ per formula unit, formation energy -2.174 eV/atom


# Polymorphs of Ba2C4O9 (±7 meV/atom)

1) P-1, 224.8 Å³ per formula unit, energy above the lowest 0 meV/atom; a = 6.238 Å, b = 8.777 Å, c = 9.115 Å, α = 71.5 °, β = 87.9 °, γ = 72.2 °
   Ba: 10 O at 2.66–3.59 Å
   C: 2 to 3 O at 1.15–1.30 Å, 0 to 1 C at 1.55 Å
   O: 1 C at 1.15–1.30 Å, 1 to 3 Ba at 2.66–3.59 Å

2) P-1, 218.6 Å³ per formula unit, energy above the lowest 136 meV/atom; a = 6.198 Å, b = 8.401 Å, c = 9.213 Å, α = 66.8 °, β = 84.1 °, γ = 83.7 °
   Ba: 11 O at 2.70–3.63 Å
   C: 2 O at 1.24–1.26 Å, 1 C at 1.55 Å
   O: 0 to 1 C at 1.24–1.26 Å, 1 to 4 Ba at 2.70–3.63 Å, 0 to 1 O at 1.21 Å


# Crystal structures (±0.03 eV per atom)

### Ba2C4O9
Space group P-1 (No. 2), 30 atoms in the conventional cell
Cell: a = 6.198 Å, b = 8.401 Å, c = 9.213 Å, α = 66.77 °, β = 84.06 °, γ = 83.66 °
Ba ×2 at 0.2148 0.1351 0.5649
Ba ×2 at 0.7217 0.4563 0.2045
C ×2 at 0.3973 0.2114 0.1729
C ×2 at 0.3260 0.6844 0.3826
C ×2 at 0.1818 0.5815 0.3287
C ×2 at 0.1459 0.2188 0.1730
O ×2 at 0.4963 0.3008 0.0472
O ×2 at 0.2729 0.4499 0.3083
O ×2 at 0.2345 0.7540 0.4737
O ×2 at 0.0153 0.3679 0.6850
O ×2 at 0.4768 0.3139 0.6636
O ×2 at 0.0416 0.1353 0.3014
O ×2 at 0.4827 0.1271 0.3030
O ×2 at 0.0610 0.3162 0.0489
O ×2 at 0.9077 0.0027 0.0277
Volume 218.6 Å³ per formula unit, formation energy -28.69 eV per formula unit

### BaCO3
Space group P2_1/m (No. 11), 10 atoms in the conventional cell
Cell: a = 4.521 Å, b = 5.260 Å, c = 6.820 Å, β = 108.95 °
Ba ×2 at 0.6048 0.7500 0.2707
C ×2 at 0.0013 0.2500 0.2572
O ×2 at 0.7147 0.2500 0.1369
O ×4 at 0.1408 0.4616 0.3223
Volume 76.7 Å³ per formula unit, formation energy -12.66 eV per formula unit

### BaCO3
Space group C2/m (No. 12), 20 atoms in the conventional cell
Cell: a = 7.346 Å, b = 5.241 Å, c = 8.709 Å, β = 113.74 °
Ba ×2 at 0.0000 0.5000 0.5000
Ba ×2 at 0.0000 0.5000 0.0000
C ×4 at 0.5441 0.5000 0.2327
O ×8 at 0.3738 0.2874 0.6992
O ×4 at 0.6127 0.5000 0.9028
Volume 76.7 Å³ per formula unit, formation energy -12.56 eV per formula unit


# Crystal structures (±1.2 kcal/mol per atom)

### BaCuH12C4O14
Space group C2/c (No. 15), 256 atoms in the conventional cell
Cell: a = 15.579 Å, b = 10.738 Å, c = 15.077 Å, β = 96.00 °
Ba ×8; neighbours 9 O at 2.71–2.90 Å
Cu ×8; neighbours 5 O at 1.93–2.35 Å
H ×8; neighbours 1 O at 0.97 Å
H ×8; neighbours 1 O at 0.97 Å
H ×8; neighbours 1 O at 0.97 Å
H ×8; neighbours 1 O at 0.98 Å
H ×8; neighbours 1 O at 0.98 Å
H ×8; neighbours 1 O at 0.98 Å
H ×8; neighbours 1 O at 0.97 Å
H ×8; neighbours 1 O at 0.97 Å
H ×8; neighbours 1 O at 0.98 Å
H ×8; neighbours 1 O at 0.97 Å
H ×8; neighbours 1 O at 0.97 Å
H ×8; neighbours 1 O at 0.97 Å
C ×8; neighbours 2 O at 1.23–1.27 Å, 1 C at 1.54 Å
C ×8; neighbours 2 O at 1.23–1.28 Å, 1 C at 1.55 Å
C ×8; neighbours 2 O at 1.23–1.28 Å, 1 C at 1.54 Å
C ×8; neighbours 2 O at 1.23–1.28 Å, 1 C at 1.55 Å
O ×8; neighbours 2 H at 0.97 Å, 1 Ba at 2.78 Å
O ×8; neighbours 2 H at 0.98 Å, 1 Cu at 2.35 Å, 1 Ba at 2.90 Å
O ×8; neighbours 1 C at 1.28 Å, 1 Cu at 1.93 Å
O ×8; neighbours 1 C at 1.23 Å, 1 Ba at 2.80 Å
O ×8; neighbours 1 C at 1.23 Å, 1 Ba at 2.84 Å
O ×8; neighbours 2 H at 0.97 Å, 1 Ba at 2.80 Å
O ×8; neighbours 1 C at 1.23 Å, 1 Ba at 2.82 Å
O ×8; neighbours 2 H at 0.97 Å, 1 Ba at 2.71 Å
O ×8; neighbours 2 H at 0.97 Å, 2 Ba at 2.82–2.86 Å
O ×8; neighbours 1 C at 1.27 Å, 1 Cu at 1.95 Å
O ×8; neighbours 1 C at 1.28 Å, 1 Cu at 1.93 Å
O ×8; neighbours 1 C at 1.23 Å
O ×8; neighbours 1 C at 1.28 Å, 1 Cu at 1.95 Å
O ×8; neighbours 2 H at 0.97 Å
Volume 313.6 Å³ per formula unit, formation energy -982 kcal/mol

### InTeO3F
Space group P2_1/c (No. 14), 24 atoms in the conventional cell
Cell: a = 8.089 Å, b = 5.395 Å, c = 7.918 Å, β = 90.66 °
In ×4; neighbours 5 O at 2.11–2.25 Å, 1 F at 2.16 Å
Te ×4; neighbours 3 O at 1.88–1.94 Å, 1 F at 2.28 Å
O ×4; neighbours 1 Te at 1.92 Å, 2 In at 2.13–2.16 Å
O ×4; neighbours 1 Te at 1.88 Å, 1 In at 2.12 Å
O ×4; neighbours 1 Te at 1.94 Å, 2 In at 2.11–2.25 Å
F ×4; neighbours 1 In at 2.16 Å, 1 Te at 2.28 Å
Volume 86.4 Å³ per formula unit, formation energy -243 kcal/mol

### RbMg6BiO8
Space group Pm (No. 6), 16 atoms in the conventional cell
Cell: a = 7.292 Å, b = 4.146 Å, c = 7.640 Å, β = 103.13 °
Rb ×1; neighbours 6 O at 2.74–3.16 Å
Mg ×1; neighbours 5 O at 2.02–2.14 Å
Mg ×1; neighbours 4 O at 1.93–2.09 Å
Mg ×1; neighbours 5 O at 1.94–2.10 Å
Mg ×1; neighbours 5 O at 1.94–2.10 Å
Mg ×1; neighbours 5 O at 2.03–2.13 Å
Mg ×1; neighbours 5 O at 2.02–2.12 Å
Bi ×1; neighbours 4 O at 2.09–2.17 Å
O ×1; neighbours 1 Bi at 2.09 Å, 3 Mg at 2.10–2.13 Å, 1 Rb at 2.86 Å
O ×1; neighbours 1 Bi at 2.09 Å, 3 Mg at 2.10–2.12 Å, 1 Rb at 2.85 Å
O ×1; neighbours 5 Mg at 1.93–2.07 Å
O ×1; neighbours 5 Mg at 1.93–2.07 Å
O ×1; neighbours 3 Mg at 1.94–2.07 Å, 2 Rb at 2.74 Å
O ×1; neighbours 2 Mg at 2.06 Å, 2 Bi at 2.17 Å
O ×1; neighbours 4 Mg at 2.02–2.14 Å, 1 Rb at 3.13 Å
O ×1; neighbours 4 Mg at 2.07–2.11 Å, 1 Rb at 3.16 Å
Volume 225.0 Å³ per formula unit, formation energy -907 kcal/mol

### C
Space group Fmmm (No. 69), 8 atoms in the conventional cell
Cell: a = 2.457 Å, b = 4.253 Å, c = 6.687 Å
C ×8; neighbours 3 C at 1.42 Å
Volume 8.7 Å³ per formula unit, formation energy 0 kcal/mol

### Al2Si2O7
Space group C2/c (No. 15), 44 atoms in the conventional cell
Cell: a = 6.872 Å, b = 7.631 Å, c = 9.367 Å, β = 111.51 °
Al ×8; neighbours 5 O at 1.73–1.90 Å
Si ×8; neighbours 4 O at 1.58–1.65 Å
O ×8; neighbours 1 Si at 1.58 Å, 1 Al at 1.73 Å
O ×8; neighbours 1 Si at 1.64 Å, 2 Al at 1.82–1.90 Å
O ×4; neighbours 2 Si at 1.62 Å
O ×8; neighbours 1 Si at 1.65 Å, 2 Al at 1.82–1.90 Å
Volume 114.3 Å³ per formula unit, formation energy -842 kcal/mol

### Mg2CuSbO6
Space group P2_1 (No. 4), 20 atoms in the conventional cell
Cell: a = 5.366 Å, b = 7.215 Å, c = 5.451 Å, β = 100.04 °
Mg ×2; neighbours 7 O at 2.03–2.45 Å
Mg ×2; neighbours 5 O at 1.96–2.09 Å
Cu ×2; neighbours 4 O at 1.80–1.93 Å
Sb ×2; neighbours 6 O at 1.90–2.06 Å
O ×2; neighbours 1 Cu at 1.88 Å, 1 Sb at 1.99 Å, 2 Mg at 2.13–2.42 Å
O ×2; neighbours 1 Sb at 1.90 Å, 2 Mg at 1.96–2.03 Å
O ×2; neighbours 1 Sb at 1.92 Å, 2 Mg at 1.99–2.05 Å
O ×2; neighbours 2 Sb at 2.00–2.06 Å, 2 Mg at 2.09 Å
O ×2; neighbours 1 Cu at 1.80 Å, 1 Sb at 2.04 Å, 2 Mg at 2.15–2.45 Å
O ×2; neighbours 2 Cu at 1.88–1.93 Å, 2 Mg at 2.04–2.16 Å
Volume 103.9 Å³ per formula unit, formation energy -438 kcal/mol